Crystal structures (calculated, from a machine-learned potential, ±5 kJ/mol per atom)

### InH3I2O8
Space group P-1 (No. 2), 28 atoms in the conventional cell
Cell: a = 6.659 Å, b = 7.430 Å, c = 7.646 Å, α = 100.41 °, β = 92.40 °, γ = 106.15 °
In ×1; neighbours 6 O at 2.10–2.19 Å
In ×1; neighbours 6 O at 2.12–2.14 Å
H ×2; neighbours 1 O at 0.96 Å
H ×2; neighbours 1 O at 0.97 Å
H ×2; neighbours 1 O at 0.99 Å
I ×2; neighbours 3 O at 1.80 Å
I ×2; neighbours 3 O at 1.78–1.83 Å
O ×2; neighbours 1 I at 1.78 Å
O ×2; neighbours 1 I at 1.83 Å, 1 In at 2.19 Å
O ×2; neighbours 1 H at 0.99 Å, 2 In at 2.10–2.12 Å
O ×2; neighbours 2 H at 0.96 Å
O ×2; neighbours 1 I at 1.80 Å, 1 In at 2.13 Å
O ×2; neighbours 1 I at 1.81 Å
O ×2; neighbours 1 I at 1.82 Å, 1 In at 2.14 Å
O ×2; neighbours 1 I at 1.80 Å, 1 In at 2.14 Å
Volume 177.8 Å³ per formula unit, formation energy -1180 kJ/mol

---

### K2MnH4I4O14
Space group C2 (No. 5), 50 atoms in the conventional cell
Cell: a = 13.767 Å, b = 7.685 Å, c = 8.301 Å, β = 126.61 °
K ×2; neighbours 8 O at 2.70–3.13 Å
K ×2; neighbours 8 O at 2.76–2.84 Å
Mn ×2; neighbours 6 O at 2.10–2.22 Å
H ×4; neighbours 1 O at 0.98 Å
H ×4; neighbours 1 O at 0.98 Å
I ×4; neighbours 3 O at 1.80–1.82 Å
I ×4; neighbours 3 O at 1.80–1.83 Å
O ×2; neighbours 2 H at 0.98 Å, 1 Mn at 2.14 Å
O ×2; neighbours 2 H at 0.98 Å, 1 Mn at 2.10 Å
O ×4; neighbours 1 I at 1.83 Å, 1 Mn at 2.17 Å, 1 K at 3.13 Å
O ×4; neighbours 1 I at 1.80 Å, 1 K at 2.84 Å
O ×4; neighbours 1 I at 1.80 Å, 2 K at 2.74–2.81 Å
O ×4; neighbours 1 I at 1.82 Å, 1 Mn at 2.22 Å, 1 K at 2.88 Å
O ×4; neighbours 1 I at 1.80 Å, 2 K at 2.70–2.76 Å
O ×4; neighbours 1 I at 1.82 Å, 1 K at 2.79 Å
Volume 352.5 Å³ per formula unit, formation energy -2386 kJ/mol

---

### K4Na2PdH18I2O20
Space group P-1 (No. 2), 47 atoms in the conventional cell
Cell: a = 6.722 Å, b = 7.148 Å, c = 10.797 Å, α = 93.43 °, β = 103.70 °, γ = 95.29 °
K ×2; neighbours 9 O at 2.67–3.46 Å
K ×2; neighbours 11 O at 2.66–3.55 Å
Na ×2; neighbours 6 O at 2.33–2.45 Å
H ×2; neighbours 1 O at 0.98 Å
H ×2; neighbours 1 O at 0.97 Å
H ×2; neighbours 1 O at 0.99 Å
H ×2; neighbours 1 O at 0.98 Å
H ×2; neighbours 1 O at 0.98 Å
H ×2; neighbours 1 O at 0.98 Å
H ×2; neighbours 1 O at 0.99 Å
H ×2; neighbours 1 O at 0.98 Å
H ×2; neighbours 1 O at 0.98 Å
Pd ×1; neighbours 4 O at 2.00 Å
I ×2; neighbours 6 O at 1.82–1.99 Å
O ×2; neighbours 2 H at 0.97 Å, 1 Na at 2.43 Å, 3 K at 2.86–3.30 Å
O ×2; neighbours 1 I at 1.82 Å, 3 K at 2.67–2.96 Å
O ×2; neighbours 1 I at 1.91 Å, 1 Pd at 2.00 Å, 1 K at 2.66 Å
O ×2; neighbours 1 I at 1.85 Å, 2 K at 2.83–3.07 Å
O ×2; neighbours 2 H at 0.98 Å, 1 Na at 2.45 Å, 3 K at 3.19–3.55 Å
O ×2; neighbours 1 H at 0.98 Å, 1 I at 1.99 Å, 1 Na at 2.43 Å, 1 K at 2.82 Å
O ×2; neighbours 2 H at 0.98 Å, 1 Na at 2.34 Å, 2 K at 2.81–3.13 Å
O ×2; neighbours 1 I at 1.84 Å, 2 K at 3.41–3.46 Å
O ×2; neighbours 1 I at 1.91 Å, 1 Pd at 2.00 Å, 1 Na at 2.39 Å, 1 K at 2.68 Å
O ×2; neighbours 2 H at 0.98 Å, 1 Na at 2.33 Å, 2 K at 2.67–3.42 Å
Volume 500.1 Å³ per formula unit, formation energy -5436 kJ/mol

---

### KH2I3O
Space group Pc (No. 7), 14 atoms in the conventional cell
Cell: a = 4.539 Å, b = 9.913 Å, c = 9.529 Å, β = 116.73 °
K ×2; neighbours 2 O at 2.70–2.73 Å, 7 I at 3.60–3.91 Å
H ×2; neighbours 1 O at 0.97 Å
H ×2; neighbours 1 O at 0.97 Å
I ×2; neighbours 1 I at 2.93 Å, 3 K at 3.60–3.91 Å
I ×2; neighbours 2 I at 2.92 Å, 1 K at 3.74 Å
I ×2; neighbours 1 I at 2.92 Å, 3 K at 3.60–3.81 Å
O ×2; neighbours 2 H at 0.97 Å, 2 K at 2.70–2.73 Å
Volume 191.5 Å³ per formula unit, formation energy -649 kJ/mol